Crystal structure (computed, machine-learned potential, ±3 kJ/mol per atom)

### C3NI
Space group P2_1/m (No. 11), 10 atoms in the conventional cell
Cell: a = 5.406 Å, b = 6.386 Å, c = 6.053 Å, β = 97.52 °
C ×2 at 0.5771 0.2500 0.1739; neighbours 1 N at 1.18 Å
C ×2 at 0.0289 0.2500 0.7648; neighbours 1 C at 1.21 Å, 1 I at 2.00 Å
C ×2 at 0.1155 0.7500 0.0979; neighbours 1 C at 1.21 Å, 1 N at 1.31 Å
I ×2 at 0.2535 0.2500 0.5271; neighbours 1 C at 2.00 Å
N ×2 at 0.7230 0.2500 0.0458; neighbours 2 C at 1.18–1.31 Å
Volume 103.6 Å³ per formula unit, formation energy 523 kJ/mol